# Crystal structures (calculated, machine-learned potential, ±0.05 eV/atom)

### Pt8Ga3Ge
Space group Pm (No. 6), 12 atoms in the conventional cell
Cell: a = 5.512 Å, b = 4.059 Å, c = 7.852 Å, β = 90.55 °
Ga ×1; neighbours 10 Pt at 2.54–2.99 Å
Ga ×1; neighbours 10 Pt at 2.53–3.03 Å
Ga ×1; neighbours 10 Pt at 2.54–3.01 Å
Ge ×1; neighbours 10 Pt at 2.49–3.05 Å
Pt ×1; neighbours 2 Ge at 2.49–3.05 Å, 3 Ga at 2.57–2.60 Å, 8 Pt at 2.83–3.05 Å
Pt ×1; neighbours 1 Ge at 2.53 Å, 4 Ga at 2.55–2.99 Å, 8 Pt at 2.80–3.07 Å
Pt ×1; neighbours 3 Ga at 2.53–3.03 Å, 2 Ge at 2.55 Å, 8 Pt at 2.81–2.96 Å
Pt ×1; neighbours 5 Ga at 2.54–3.01 Å, 8 Pt at 2.83–2.99 Å
Pt ×1; neighbours 5 Ga at 2.57–2.83 Å, 8 Pt at 2.83–3.07 Å
Pt ×1; neighbours 4 Ga at 2.57–2.87 Å, 1 Ge at 2.59 Å, 8 Pt at 2.81–3.05 Å
Pt ×1; neighbours 3 Ga at 2.54–2.57 Å, 8 Pt at 2.80–2.99 Å, 2 Ge at 2.92 Å
Pt ×1; neighbours 2 Ge at 2.53 Å, 3 Ga at 2.60–2.92 Å, 8 Pt at 2.83–2.96 Å
Volume 175.7 Å³ per formula unit, formation energy -0.529 eV/atom

### AgCo7La6Sm2O20
Space group P1 (No. 1), 144 atoms in the conventional cell
Cell: a = 10.717 Å, b = 11.310 Å, c = 17.535 Å, α = 71.27 °, β = 72.47 °, γ = 89.90 °
La: neighbours 8 to 9 O at 2.25–3.41 Å
Sm: neighbours 8 to 9 O at 2.22–3.28 Å
Co: neighbours 4 to 6 O at 1.89–2.28 Å
Ag: neighbours 4 O at 2.13–2.68 Å
O: neighbours 0 to 2 Co at 1.89–2.28 Å, 0 to 4 La at 2.25–3.41 Å, 0 to 4 Sm at 2.22–3.28 Å, 0 to 2 Ag at 2.13–2.68 Å
Volume 477.2 Å³ per formula unit, formation energy -2.534 eV/atom